Crystal structures (computed, ±5 kJ/mol per atom)

### Dy3Co2In4
Space group P-6 (No. 174), 9 atoms in the conventional cell
Cell: a = 7.793 Å, c = 3.589 Å
Dy ×3 at 0.7121 0.6290 0.5000
In ×3 at 0.3301 0.4094 0.0000
In ×1 at 0.0000 0.0000 0.0000
Co ×1 at 0.3333 0.6667 0.5000
Co ×1 at 0.6667 0.3333 0.0000
Volume 188.7 Å³ per formula unit, formation energy −431 kJ/mol

---

### Pr2S3O20
Space group C2/c (No. 15), 100 atoms in the conventional cell
Cell: a = 11.696 Å, b = 6.095 Å, c = 19.739 Å, β = 96.22 °
Pr ×8 at 0.1419 0.0229 0.8845
S ×8 at 0.3300 0.5290 0.9233
S ×4 at 0.0000 0.4037 0.7500
O ×8 at 0.3443 0.5618 0.9975
O ×8 at 0.2660 0.3245 0.9071
O ×8 at 0.4432 0.5130 0.8983
O ×8 at 0.2670 0.7151 0.8901
O ×8 at 0.0829 0.5387 0.7179
O ×8 at 0.0652 0.2585 0.8009
O ×8 at 0.0265 0.6557 0.8754
O ×8 at 0.1974 0.9018 0.7591
O ×8 at 0.0621 0.3376 0.9784
O ×8 at 0.3855 0.0137 0.9929
Volume 349.7 Å³ per formula unit, formation energy −2720 kJ/mol

---

### NaLi2Au
Space group Fm-3m (No. 225), 16 atoms in the conventional cell
Cell: a = 6.548 Å
Na ×4 at 0.5000 0.5000 0.0000
Li ×8 at 0.2500 0.7500 0.2500
Au ×4 at 0.5000 0.5000 0.5000
Volume 70.2 Å³ per formula unit, formation energy −82 kJ/mol